## Crystal structure (calculated, ±0.7 kcal/mol per atom)

Mg30BiSnO32
Space group Cm (No. 8), 128 atoms in the conventional cell
Cell: a = 12.187 Å, b = 12.057 Å, c = 8.553 Å, β = 90.68 °
Mg ×4 at 0.7522 0.2475 0.9995; neighbours 6 O at 1.97–2.18 Å
Mg ×4 at 0.2518 0.7483 0.4983; neighbours 6 O at 1.91–2.19 Å
Mg ×2 at 0.4999 0.0000 0.9982; neighbours 6 O at 2.11–2.13 Å
Mg ×2 at 0.5002 0.0000 0.4978; neighbours 6 O at 2.10–2.15 Å
Mg ×4 at 0.8678 0.1279 0.7532; neighbours 6 O at 2.03–2.19 Å
Mg ×4 at 0.8679 0.1271 0.2553; neighbours 6 O at 2.04–2.19 Å
Mg ×4 at 0.6332 0.3658 0.7502; neighbours 6 O at 2.02–2.49 Å
Mg ×4 at 0.1327 0.8686 0.2476; neighbours 6 O at 2.05–2.44 Å
Mg ×4 at 0.6234 0.8767 0.7487; neighbours 6 O at 2.10–2.17 Å
Mg ×4 at 0.6236 0.8761 0.2488; neighbours 6 O at 2.10–2.17 Å
Mg ×4 at 0.3768 0.1252 0.7472; neighbours 6 O at 2.11–2.18 Å
Mg ×4 at 0.3767 0.1253 0.2470; neighbours 6 O at 2.12–2.16 Å
Mg ×2 at 0.7437 0.0000 0.0005; neighbours 6 O at 2.09–2.18 Å
Mg ×2 at 0.7422 0.0000 0.4997; neighbours 6 O at 2.10–2.15 Å
Mg ×4 at 0.5016 0.2457 0.9984; neighbours 6 O at 2.09–2.22 Å
Mg ×4 at 0.5011 0.2472 0.4984; neighbours 6 O at 2.09–2.30 Å
Mg ×2 at 0.2551 0.0000 0.9962; neighbours 6 O at 2.11–2.21 Å
Mg ×2 at 0.2590 0.0000 0.4945; neighbours 6 O at 2.10–2.17 Å
Sn ×2 at 0.0032 0.0000 0.0189; neighbours 6 O at 1.98–2.35 Å
Bi ×2 at 0.0059 0.0000 0.5246; neighbours 6 O at 2.11–2.41 Å
O ×4 at 0.8673 0.8696 0.0022; neighbours 5 Mg at 1.99–2.22 Å, 1 Sn at 2.29 Å
O ×4 at 0.8565 0.8698 0.5008; neighbours 5 Mg at 1.91–2.30 Å, 1 Bi at 2.41 Å
O ×4 at 0.6227 0.1229 0.9988; neighbours 6 Mg at 2.09–2.18 Å
O ×4 at 0.6210 0.1238 0.4989; neighbours 6 Mg at 2.09–2.19 Å
O ×4 at 0.6368 0.6387 0.9905; neighbours 5 Mg at 1.97–2.21 Å, 1 Sn at 2.35 Å
O ×4 at 0.1478 0.1337 0.4885; neighbours 5 Mg at 1.91–2.29 Å, 1 Bi at 2.39 Å
O ×4 at 0.3778 0.8755 0.9970; neighbours 6 Mg at 2.10–2.17 Å
O ×4 at 0.3799 0.8757 0.4975; neighbours 6 Mg at 2.09–2.19 Å
O ×2 at 0.7447 0.0000 0.7515; neighbours 6 Mg at 2.10–2.15 Å
O ×2 at 0.7446 0.0000 0.2481; neighbours 6 Mg at 2.10–2.15 Å
O ×4 at 0.5010 0.2506 0.7475; neighbours 6 Mg at 2.13–2.19 Å
O ×4 at 0.5011 0.2515 0.2491; neighbours 6 Mg at 2.13–2.19 Å
O ×2 at 0.2477 0.0000 0.7474; neighbours 6 Mg at 2.13–2.18 Å
O ×2 at 0.2506 0.0000 0.2424; neighbours 6 Mg at 2.11–2.16 Å
O ×2 at 0.9802 0.0000 0.7890; neighbours 1 Sn at 1.98 Å, 4 Mg at 2.08–2.49 Å, 1 Bi at 2.29 Å
O ×2 at 0.9824 0.0000 0.2794; neighbours 4 Mg at 2.08–2.44 Å, 1 Bi at 2.11 Å, 1 Sn at 2.25 Å
O ×4 at 0.2517 0.7486 0.7492; neighbours 6 Mg at 2.02–2.17 Å
O ×4 at 0.2516 0.7487 0.2453; neighbours 6 Mg at 2.04–2.17 Å
O ×2 at 0.4983 0.0000 0.7487; neighbours 6 Mg at 2.11–2.15 Å
O ×2 at 0.4988 0.0000 0.2473; neighbours 6 Mg at 2.12–2.14 Å
Volume 628.4 Å³ per formula unit, formation energy −4201 kcal/mol